Relaxed crystal structures (calculated, ±0.05 eV per atom)

### Mo5Bi14
Space group C2/m (No. 12), 38 atoms in the conventional cell
Cell: a = 29.054 Å, b = 4.836 Å, c = 7.165 Å, β = 102.40 °
Bi ×4 at 0.9796 0.5000 0.2591; neighbours 4 Mo at 2.96–2.98 Å, 6 Bi at 3.36–3.67 Å
Bi ×4 at 0.7396 0.0000 0.3380; neighbours 3 Mo at 3.06–3.41 Å, 8 Bi at 3.22–3.46 Å
Bi ×4 at 0.8249 0.5000 0.3393; neighbours 3 Mo at 2.81–3.02 Å, 7 Bi at 3.27–3.70 Å
Bi ×4 at 0.9010 0.0000 0.3095; neighbours 4 Mo at 2.91–3.03 Å, 6 Bi at 3.31–3.42 Å
Bi ×4 at 0.5562 0.5000 0.2082; neighbours 4 Mo at 2.92–3.08 Å, 5 Bi at 3.22–3.41 Å
Bi ×4 at 0.6236 0.0000 0.1392; neighbours 3 Mo at 2.82–3.12 Å, 6 Bi at 3.22–3.67 Å
Bi ×4 at 0.6956 0.5000 0.0601; neighbours 1 Mo at 2.83 Å, 7 Bi at 3.22–3.70 Å
Mo ×2 at 0.0000 0.0000 0.5000; neighbours 8 Bi at 2.91–2.96 Å, 4 Mo at 3.43 Å
Mo ×4 at 0.5809 0.0000 0.4572; neighbours 8 Bi at 2.81–3.00 Å, 4 Mo at 3.43–3.45 Å
Mo ×4 at 0.6618 0.5000 0.4024; neighbours 10 Bi at 2.83–3.41 Å, 2 Mo at 3.45 Å
Volume 491.7 Å³ per formula unit, formation energy 6.45 eV per formula unit

### MgCu4Sm2O8
Space group I-4 (No. 82), 30 atoms in the conventional cell
Cell: a = 5.651 Å, c = 11.388 Å
Sm ×2 at 0.5000 0.5000 0.5000; neighbours 8 O at 2.44–2.56 Å
Sm ×2 at 0.0000 0.5000 0.7500; neighbours 8 O at 2.40–2.53 Å
Mg ×2 at 0.0000 0.0000 0.5000; neighbours 4 O at 2.01 Å
Cu ×8 at 0.4728 0.2270 0.8359; neighbours 3 O at 1.84–1.91 Å
O ×8 at 0.2766 0.1635 0.4242; neighbours 1 Cu at 1.84 Å, 1 Mg at 2.01 Å, 2 Sm at 2.44–2.53 Å
O ×8 at 0.2100 0.8436 0.8162; neighbours 2 Cu at 1.85–1.91 Å, 2 Sm at 2.40–2.56 Å
Volume 181.8 Å³ per formula unit, formation energy -27.35 eV per formula unit

### LiVF4
Space group I-4m2 (No. 119), 12 atoms in the conventional cell
Cell: a = 3.883 Å, c = 9.413 Å
Li ×2 at 0.5000 0.0000 0.7500; neighbours 6 F at 2.00–2.18 Å
V ×2 at 0.5000 0.5000 0.5000; neighbours 6 F at 1.88–1.95 Å
F ×4 at 0.0000 0.0000 0.8001; neighbours 1 V at 1.88 Å, 2 Li at 2.00 Å
F ×4 at 0.5000 0.0000 0.9818; neighbours 2 V at 1.95 Å, 1 Li at 2.18 Å
Volume 71.0 Å³ per formula unit, formation energy -18.91 eV per formula unit

### Au3Tl
Space group Pm-3m (No. 221), 4 atoms in the conventional cell
Cell: a = 4.185 Å
Tl ×1 at 0.5000 0.5000 0.5000; neighbours 12 Au at 2.96 Å
Au ×3 at 0.5000 0.0000 0.0000; neighbours 4 Tl at 2.96 Å, 8 Au at 2.96 Å
Volume 73.3 Å³ per formula unit, formation energy 0.41 eV per formula unit


Relaxed crystal structure (±0.7 kcal/mol per atom)

LiFe2OF3
Space group Imm2 (No. 44), 56 atoms in the conventional cell
Cell: a = 5.927 Å, b = 12.359 Å, c = 8.593 Å
Li ×4; neighbours 3 F at 1.88–1.92 Å, 1 O at 1.97 Å
Li ×4; neighbours 4 F at 1.85–2.00 Å
Fe ×2; neighbours 5 F at 1.95–2.15 Å, 1 O at 1.99 Å
Fe ×4; neighbours 1 O at 1.93 Å, 5 F at 2.06–2.13 Å
Fe ×8; neighbours 3 O at 1.98–2.14 Å, 3 F at 2.18–2.23 Å
Fe ×2; neighbours 5 F at 1.93–2.13 Å, 1 O at 2.08 Å
O ×2; neighbours 5 Fe at 1.99–2.09 Å
O ×4; neighbours 3 Fe at 1.93–1.98 Å, 1 Li at 1.97 Å
O ×2; neighbours 5 Fe at 2.08–2.14 Å
F ×2; neighbours 2 Li at 1.92 Å, 1 Fe at 1.93 Å
F ×8; neighbours 1 Li at 1.88 Å, 3 Fe at 2.13–2.23 Å
F ×4; neighbours 1 Li at 2.00 Å, 3 Fe at 2.06–2.18 Å
F ×8; neighbours 1 Li at 1.88 Å, 3 Fe at 2.12–2.19 Å
F ×2; neighbours 2 Li at 1.85 Å, 1 Fe at 1.95 Å
Volume 78.7 Å³ per formula unit, formation energy -372 kcal/mol